## Mixtures of solids and their lowest-energy products at 0 K (computed, from a machine-learned potential)

2 Al2Te3 + 7 Pd -> 4 PdAl + 3 PdTe2   -123 ± 15 kcal/mol
9 ReO2 + 10 Y2O3 -> Re + 4 Y5Re2O12   -95 ± 18 kcal/mol
AsI3 + CrI3: no products of lower energy found
MgSe + Ho2Se3 -> MgHo2Se4   -1 ± 5 kcal/mol
ZrS2 + NiS: no products of lower energy found
3 GeBr2 + 2 Al -> 3 Ge + 2 AlBr3   -118 ± 5 kcal/mol
LuCl3 + Ru: no products of lower energy found
3 Tl2S + 2 Y -> 6 Tl + Y2S3   -221 ± 9 kcal/mol
PdCl2 + SbCl3: no products of lower energy found
Er2Te3 + Ti: no products of lower energy found